Relaxed crystal structures (computed, ±6 kJ/mol per atom)

Li4Ni2P3O12
Space group P2_1/c (No. 14), 84 atoms in the conventional cell
Cell: a = 8.461 Å, b = 8.534 Å, c = 14.015 Å, β = 124.39 °
Li ×4 at 0.2864 0.9763 0.8481; neighbours 4 O at 1.92–1.99 Å
Li ×4 at 0.6247 0.4280 0.1906; neighbours 4 O at 1.86–2.01 Å
Li ×4 at 0.9818 0.7138 0.6625; neighbours 4 O at 1.96–2.23 Å
Li ×4 at 0.6173 0.7677 0.3092; neighbours 4 O at 1.91–2.23 Å
Ni ×4 at 0.6452 0.4612 0.3972; neighbours 6 O at 1.96–2.32 Å
Ni ×4 at 0.8658 0.0367 0.6113; neighbours 6 O at 1.83–2.08 Å
P ×4 at 0.4430 0.2579 0.9929; neighbours 4 O at 1.51–1.56 Å
P ×4 at 0.0351 0.3789 0.6531; neighbours 4 O at 1.52–1.57 Å
P ×4 at 0.7483 0.1139 0.3576; neighbours 4 O at 1.52–1.54 Å
O ×4 at 0.3948 0.6258 0.9485; neighbours 1 P at 1.51 Å, 1 Li at 1.92 Å, 1 Ni at 2.01 Å
O ×4 at 0.5690 0.8321 0.1053; neighbours 1 P at 1.53 Å, 1 Li at 1.92 Å, 1 Ni at 2.10 Å
O ×4 at 0.1229 0.9163 0.6860; neighbours 1 P at 1.54 Å, 2 Li at 1.95–2.02 Å, 1 Ni at 2.08 Å
O ×4 at 0.8279 0.6252 0.3841; neighbours 1 P at 1.52 Å, 1 Li at 1.91 Å, 1 Ni at 2.17 Å
O ×4 at 0.2462 0.3359 0.9490; neighbours 1 P at 1.56 Å, 1 Ni at 1.91 Å, 1 Li at 1.96 Å
O ×4 at 0.4782 0.1476 0.0903; neighbours 1 P at 1.54 Å, 1 Ni at 1.96 Å, 2 Li at 1.97–2.23 Å
O ×4 at 0.0130 0.2197 0.6963; neighbours 1 P at 1.54 Å, 1 Ni at 1.93 Å, 1 Li at 1.96 Å
O ×4 at 0.6749 0.2827 0.3182; neighbours 1 P at 1.54 Å, 1 Ni at 1.98 Å, 2 Li at 2.01–2.08 Å
O ×4 at 0.8392 0.4526 0.5681; neighbours 1 P at 1.53 Å, 1 Li at 1.99 Å, 1 Ni at 2.00 Å
O ×4 at 0.8689 0.1062 0.4888; neighbours 1 P at 1.52 Å, 1 Ni at 1.83 Å
O ×4 at 0.1334 0.4953 0.7580; neighbours 1 P at 1.57 Å, 1 Ni at 1.86 Å, 2 Li at 1.86–2.23 Å
O ×4 at 0.5797 0.9982 0.2996; neighbours 1 P at 1.54 Å, 2 Li at 1.91–1.98 Å, 1 Ni at 2.32 Å
Volume 208.8 Å³ per formula unit, formation energy -4624 kJ/mol

ZrSe
Space group P-6m2 (No. 187), 2 atoms in the conventional cell
Cell: a = 3.539 Å, c = 3.609 Å
Zr ×1 at 0.0000 0.0000 0.0000; neighbours 6 Se at 2.73 Å
Se ×1 at 0.3333 0.6667 0.5000; neighbours 6 Zr at 2.73 Å
Volume 39.1 Å³ per formula unit, formation energy -308 kJ/mol

MgTbS3
Space group R-3 (No. 148), 30 atoms in the conventional cell
Cell: a = 6.664 Å, c = 17.446 Å
Tb ×6 at 0.3333 0.6667 0.0153; neighbours 6 S at 2.66–2.70 Å
Mg ×6 at 0.0000 0.0000 0.1502; neighbours 6 S at 2.53–2.66 Å
S ×18 at 0.3124 0.0092 0.2476; neighbours 2 Mg at 2.53–2.66 Å, 2 Tb at 2.66–2.70 Å
Volume 111.8 Å³ per formula unit, formation energy -746 kJ/mol

MgBi
Space group Cm (No. 8), 12 atoms in the conventional cell
Cell: a = 12.328 Å, b = 3.517 Å, c = 8.295 Å, β = 114.26 °
Mg ×2 at 0.8899 0.5000 0.2748; neighbours 5 Bi at 2.89–3.16 Å, 7 Mg at 3.20–3.52 Å
Mg ×2 at 0.1616 0.5000 0.3266; neighbours 5 Bi at 3.04–3.14 Å, 7 Mg at 3.20–3.52 Å
Mg ×2 at 0.0950 0.0000 0.6217; neighbours 5 Bi at 3.20–3.42 Å, 6 Mg at 3.38–3.52 Å
Bi ×2 at 0.9702 0.0000 0.0402; neighbours 4 Mg at 3.07–3.11 Å, 5 Bi at 3.15–3.55 Å
Bi ×2 at 0.8508 0.5000 0.5955; neighbours 6 Mg at 2.89–3.42 Å, 2 Bi at 3.52 Å
Bi ×2 at 0.1994 0.5000 0.9745; neighbours 5 Mg at 3.14–3.20 Å, 5 Bi at 3.15–3.55 Å
Volume 54.6 Å³ per formula unit, formation energy -17 kJ/mol

NdRh3B
Space group Pm-3m (No. 221), 5 atoms in the conventional cell
Cell: a = 4.200 Å
Nd ×1 at 0.5000 0.5000 0.5000; neighbours 12 Rh at 2.97 Å, 6 Nd at 4.20 Å
B ×1 at 0.0000 0.0000 0.0000; neighbours 6 Rh at 2.10 Å
Rh ×3 at 0.5000 0.0000 0.0000; neighbours 2 B at 2.10 Å, 4 Nd at 2.97 Å, 8 Rh at 2.97 Å
Volume 74.1 Å³ per formula unit, formation energy -341 kJ/mol

VSO10
Space group P2_1/c (No. 14), 48 atoms in the conventional cell
Cell: a = 5.503 Å, b = 8.815 Å, c = 14.878 Å, β = 102.21 °
V ×4 at 0.8217 0.8125 0.4382; neighbours 6 O at 1.56–2.47 Å
S ×4 at 0.5057 0.5241 0.2011; neighbours 4 O at 1.42–1.56 Å
O ×4 at 0.1009 0.0313 0.4814; neighbours 1 O at 1.45 Å, 2 V at 1.81–2.47 Å
O ×4 at 0.0234 0.6656 0.3879; neighbours 1 O at 1.31 Å, 1 V at 1.95 Å
O ×4 at 0.9993 0.7494 0.1920; neighbours 1 O at 1.19 Å
O ×4 at 0.6081 0.7280 0.4716; neighbours 1 V at 1.56 Å
O ×4 at 0.1072 0.6828 0.4766; neighbours 1 O at 1.31 Å, 1 V at 1.93 Å
O ×4 at 0.7000 0.9046 0.3240; neighbours 1 S at 1.53 Å, 1 V at 1.87 Å
O ×4 at 0.4824 0.6325 0.1284; neighbours 1 S at 1.43 Å
O ×4 at 0.5093 0.5735 0.2924; neighbours 1 S at 1.42 Å
O ×4 at 0.7518 0.4391 0.1981; neighbours 1 S at 1.56 Å
O ×4 at 0.8588 0.3492 0.3119; neighbours 1 O at 1.19 Å
Volume 176.4 Å³ per formula unit, formation energy -1046 kJ/mol

KCrS2O8
Space group P-3c1 (No. 165), 24 atoms in the conventional cell
Cell: a = 4.733 Å, c = 15.852 Å
K ×2 at 0.0000 0.0000 0.7500; neighbours 12 O at 2.86–3.19 Å
Cr ×2 at 0.0000 0.0000 0.0000; neighbours 6 O at 1.96 Å
S ×4 at 0.6667 0.3333 0.3940; neighbours 4 O at 1.44–1.48 Å
O ×4 at 0.6667 0.3333 0.3030; neighbours 1 S at 1.44 Å, 3 K at 2.86 Å
O ×12 at 0.0582 0.3561 0.0745; neighbours 1 S at 1.48 Å, 1 Cr at 1.96 Å, 1 K at 3.19 Å
Volume 153.8 Å³ per formula unit, formation energy -2236 kJ/mol

U4Al
Space group P1 (No. 1), 10 atoms in the conventional cell
Cell: a = 5.466 Å, b = 5.632 Å, c = 7.771 Å, α = 73.78 °, β = 73.96 °, γ = 65.03 °
U ×1 at 0.4137 0.6175 0.1624; neighbours 15 U at 2.61–4.66 Å, 1 Al at 3.05 Å
U ×1 at 0.7631 0.4623 0.7561; neighbours 12 U at 2.66–4.69 Å, 4 Al at 3.02–3.07 Å
U ×1 at 0.3647 0.4596 0.5157; neighbours 14 U at 2.61–4.81 Å, 3 Al at 3.03–3.08 Å
U ×1 at 0.0090 0.0820 0.1798; neighbours 16 U at 2.63–4.77 Å, 2 Al at 3.01–3.11 Å
U ×1 at 0.4247 0.0382 0.3944; neighbours 15 U at 2.66–4.83 Å, 3 Al at 2.99–3.15 Å
U ×1 at 0.0717 0.5335 0.9429; neighbours 17 U at 2.71–4.83 Å, 3 Al at 3.09–3.18 Å
U ×1 at 0.8413 0.5677 0.3944; neighbours 15 U at 2.66–4.81 Å, 2 Al at 3.23 Å
U ×1 at 0.6928 0.0280 0.0012; neighbours 16 U at 2.65–4.81 Å, 3 Al at 3.04–3.16 Å
Al ×1 at 0.2930 0.9891 0.8002; neighbours 10 U at 2.99–3.18 Å
Al ×1 at 0.8759 0.9720 0.6028; neighbours 11 U at 3.04–3.24 Å
Volume 102.4 Å³ per formula unit, formation energy -6 kJ/mol


Relaxed crystal structures (±1.2 kcal/mol per atom)

NdCu4Ag
Space group F-43m (No. 216), 24 atoms in the conventional cell
Cell: a = 7.182 Å
Nd ×4 at 0.2500 0.2500 0.2500; neighbours 12 Cu at 2.98 Å, 4 Ag at 3.11 Å
Cu ×16 at 0.1267 0.6267 0.1267; neighbours 6 Cu at 2.51–2.57 Å, 3 Ag at 2.97 Å, 3 Nd at 2.98 Å
Ag ×4 at 0.5000 0.5000 0.0000; neighbours 12 Cu at 2.97 Å, 4 Nd at 3.11 Å
Volume 92.6 Å³ per formula unit, formation energy -27 kcal/mol

---

Co3Y2N4
Space group C2/c (No. 15), 36 atoms in the conventional cell
Cell: a = 8.230 Å, b = 7.969 Å, c = 6.421 Å, β = 100.86 °
Y ×8 at 0.8362 0.6181 0.8418; neighbours 7 N at 2.28–3.25 Å
Co ×8 at 0.1097 0.1204 0.4560; neighbours 4 N at 1.87–2.17 Å, 1 Co at 2.47 Å
Co ×4 at 0.0000 0.2506 0.7500; neighbours 4 N at 1.94–2.06 Å, 2 Co at 2.47 Å
N ×8 at 0.1063 0.1182 0.9913; neighbours 3 Co at 1.87–1.94 Å, 3 Y at 2.28–3.25 Å
N ×8 at 0.8740 0.6490 0.4700; neighbours 3 Co at 1.90–2.17 Å, 4 Y at 2.28–3.02 Å
Volume 103.4 Å³ per formula unit, formation energy -109 kcal/mol

---

KCaNi2H3Se2O10
Space group P1 (No. 1), 19 atoms in the conventional cell
Cell: a = 5.449 Å, b = 6.541 Å, c = 8.188 Å, α = 101.00 °, β = 94.90 °, γ = 113.75 °
K ×1 at 0.6696 0.1819 0.5515; neighbours 7 O at 2.73–3.23 Å
Ca ×1 at 0.9557 0.7921 0.3184; neighbours 6 O at 2.20–2.47 Å
Ni ×1 at 0.0045 0.5406 0.0114; neighbours 5 O at 1.93–2.16 Å
Ni ×1 at 0.4920 0.9123 0.9975; neighbours 5 O at 1.92–2.14 Å
H ×1 at 0.5528 0.3276 0.1169; neighbours 1 O at 0.96 Å
H ×1 at 0.3195 0.5085 0.7973; neighbours 1 O at 0.96 Å
H ×1 at 0.5012 0.4967 0.0066; neighbours 1 O at 1.06 Å
Se ×1 at 0.9442 0.8447 0.7650; neighbours 4 O at 1.63–1.65 Å
Se ×1 at 0.1077 0.2326 0.2293; neighbours 3 O at 1.68–1.74 Å
O ×1 at 0.8165 0.8088 0.5683; neighbours 1 Se at 1.63 Å, 1 Ca at 2.24 Å, 1 K at 2.88 Å
O ×1 at 0.2108 0.2136 0.4231; neighbours 1 Se at 1.68 Å, 1 Ca at 2.47 Å, 2 K at 2.73–3.16 Å
O ×1 at 0.2789 0.9647 0.7899; neighbours 1 Se at 1.64 Å, 1 Ni at 2.14 Å, 1 K at 3.11 Å
O ×1 at 0.8326 0.5824 0.7950; neighbours 1 Se at 1.65 Å, 1 Ni at 2.05 Å, 1 K at 2.73 Å
O ×1 at 0.7710 0.0359 0.2123; neighbours 1 Se at 1.74 Å, 1 Ni at 2.02 Å, 1 Ca at 2.45 Å, 1 K at 2.93 Å
O ×1 at 0.0758 0.4851 0.2588; neighbours 1 Se at 1.70 Å, 1 Ni at 2.16 Å, 1 Ca at 2.33 Å
O ×1 at 0.6424 0.4732 0.0888; neighbours 2 H at 0.96–1.06 Å, 1 Ni at 2.03 Å, 1 Ca at 2.43 Å
O ×1 at 0.3345 0.5647 0.9168; neighbours 1 H at 0.96 Å, 2 Ni at 1.98–2.03 Å
O ×1 at 0.8271 0.0127 0.8748; neighbours 1 Se at 1.65 Å, 1 Ni at 2.09 Å, 1 K at 3.23 Å
O ×1 at 0.1895 0.8670 0.1139; neighbours 2 Ni at 1.92 Å, 1 Ca at 2.20 Å
Volume 257.9 Å³ per formula unit, formation energy -583 kcal/mol

---

LiVPO5
Space group Pnma (No. 62), 32 atoms in the conventional cell
Cell: a = 7.392 Å, b = 6.273 Å, c = 7.146 Å
Li ×4 at 0.5000 0.0000 0.5000; neighbours 6 O at 2.01–2.17 Å
V ×4 at 0.6731 0.2500 0.2210; neighbours 6 O at 1.63–2.31 Å
P ×4 at 0.8745 0.2500 0.6270; neighbours 4 O at 1.51–1.55 Å
O ×4 at 0.5454 0.2500 0.9900; neighbours 1 P at 1.51 Å, 1 V at 1.90 Å
O ×8 at 0.6284 0.5550 0.2568; neighbours 1 P at 1.54 Å, 1 V at 1.96 Å, 1 Li at 2.01 Å
O ×4 at 0.7036 0.2500 0.5022; neighbours 1 P at 1.55 Å, 1 V at 2.02 Å, 2 Li at 2.17 Å
O ×4 at 0.8845 0.2500 0.1557; neighbours 2 V at 1.63–2.31 Å, 2 Li at 2.10 Å
Volume 82.8 Å³ per formula unit, formation energy -483 kcal/mol

---

Co8Fe3N8
Space group C2/m (No. 12), 38 atoms in the conventional cell
Cell: a = 14.045 Å, b = 3.938 Å, c = 6.215 Å, β = 105.55 °
Fe ×2 at 0.5000 0.0000 0.0000; neighbours 4 N at 1.94–1.97 Å
Fe ×4 at 0.2281 0.0000 0.6355; neighbours 3 N at 1.91–1.99 Å
Co ×4 at 0.0381 0.0000 0.7365; neighbours 5 N at 1.92–2.15 Å
Co ×4 at 0.3142 0.0000 0.1017; neighbours 5 N at 1.95–2.10 Å, 1 Co at 2.59 Å
Co ×4 at 0.4028 0.0000 0.5241; neighbours 5 N at 1.91–2.09 Å, 1 Co at 2.59 Å
Co ×4 at 0.3616 0.5000 0.8204; neighbours 4 N at 1.92–1.97 Å
N ×4 at 0.0956 0.0000 0.4495; neighbours 1 Fe at 1.91 Å, 5 Co at 1.92–2.15 Å
N ×4 at 0.1794 0.0000 0.9083; neighbours 5 Co at 1.92–1.99 Å, 1 Fe at 1.99 Å
N ×4 at 0.3630 0.0000 0.8111; neighbours 2 Fe at 1.92–1.97 Å, 4 Co at 1.97–2.10 Å
N ×4 at 0.0468 0.5000 0.7332; neighbours 5 Co at 1.91–2.09 Å, 1 Fe at 1.94 Å
Volume 165.6 Å³ per formula unit, formation energy 100 kcal/mol

---

GaBi3Sb2O11
Space group Pc (No. 7), 68 atoms in the conventional cell
Cell: a = 9.426 Å, b = 9.468 Å, c = 13.353 Å, β = 134.83 °
Ga ×2 at 0.3436 0.2430 0.2535; neighbours 6 O at 1.96–2.02 Å
Ga ×2 at 0.8345 0.7481 0.0843; neighbours 6 O at 1.93–2.04 Å
Bi ×2 at 0.0237 0.5130 0.5171; neighbours 8 O at 2.29–2.74 Å
Bi ×2 at 0.5053 0.9869 0.9968; neighbours 8 O at 2.27–2.73 Å
Bi ×2 at 0.7371 0.0991 0.8726; neighbours 7 O at 2.14–2.87 Å
Bi ×2 at 0.5419 0.3610 0.6272; neighbours 6 O at 2.14–2.70 Å
Bi ×2 at 0.5146 0.4087 0.8740; neighbours 7 O at 2.14–2.90 Å
Bi ×2 at 0.2198 0.1389 0.6290; neighbours 6 O at 2.16–2.71 Å
Sb ×2 at 0.6545 0.2546 0.2537; neighbours 6 O at 1.96–2.01 Å
Sb ×2 at 0.1512 0.7510 0.4019; neighbours 6 O at 1.96–2.01 Å
Sb ×2 at 0.9986 0.5919 0.7476; neighbours 6 O at 1.95–2.00 Å
Sb ×2 at 0.9984 0.9092 0.7480; neighbours 6 O at 1.96–2.00 Å
O ×2 at 0.8536 0.2577 0.7431; neighbours 1 Sb at 2.00 Å, 1 Ga at 2.00 Å, 1 Bi at 2.36 Å
O ×2 at 0.1315 0.2427 0.7438; neighbours 1 Sb at 1.98 Å, 1 Ga at 1.99 Å, 1 Bi at 2.41 Å
O ×2 at 0.8631 0.2492 0.1111; neighbours 2 Sb at 1.98 Å, 2 Bi at 2.87–2.90 Å
O ×2 at 0.1357 0.2501 0.3856; neighbours 2 Sb at 1.99 Å
O ×2 at 0.5052 0.6099 0.7632; neighbours 1 Sb at 1.97 Å, 1 Ga at 2.00 Å, 1 Bi at 2.38 Å
O ×2 at 0.5151 0.8918 0.7612; neighbours 1 Sb at 1.96 Å, 1 Ga at 2.00 Å, 1 Bi at 2.46 Å
O ×2 at 0.2997 0.3586 0.6488; neighbours 4 Bi at 2.16–2.49 Å
O ×2 at 0.4981 0.1515 0.8535; neighbours 4 Bi at 2.14–2.44 Å
O ×2 at 0.4979 0.1446 0.6471; neighbours 4 Bi at 2.14–2.46 Å
O ×2 at 0.7119 0.3467 0.8538; neighbours 4 Bi at 2.14–2.47 Å
O ×2 at 0.1353 0.2599 0.0406; neighbours 1 Sb at 1.96 Å, 1 Ga at 2.02 Å, 1 Bi at 2.32 Å
O ×2 at 0.5465 0.2386 0.4641; neighbours 2 Ga at 1.95–2.00 Å, 2 Bi at 2.27–2.49 Å
O ×2 at 0.4455 0.2516 0.0420; neighbours 2 Sb at 1.97–2.01 Å, 1 Bi at 2.73 Å
O ×2 at 0.8773 0.2536 0.4623; neighbours 1 Ga at 1.93 Å, 1 Sb at 1.98 Å, 2 Bi at 2.53–2.65 Å
O ×2 at 0.8417 0.5357 0.0852; neighbours 1 Sb at 1.96 Å, 1 Ga at 2.01 Å, 2 Bi at 2.49–2.58 Å
O ×2 at 0.8248 0.9636 0.0856; neighbours 1 Sb at 1.96 Å, 1 Ga at 2.04 Å, 2 Bi at 2.34–2.67 Å
O ×2 at 0.1567 0.5390 0.4067; neighbours 2 Sb at 1.95–2.01 Å, 1 Bi at 2.53 Å
O ×2 at 0.1504 0.9604 0.4082; neighbours 2 Sb at 1.96–1.98 Å, 1 Bi at 2.69 Å
O ×2 at 0.7874 0.5877 0.7482; neighbours 2 Sb at 1.98 Å, 2 Bi at 2.70–2.74 Å
O ×2 at 0.2029 0.5909 0.7413; neighbours 1 Sb at 1.99 Å, 1 Ga at 1.99 Å, 2 Bi at 2.29–2.72 Å
O ×2 at 0.7823 0.9060 0.7441; neighbours 2 Sb at 2.00 Å, 2 Bi at 2.57–2.74 Å
O ×2 at 0.2141 0.9177 0.7545; neighbours 1 Ga at 1.96 Å, 1 Sb at 1.97 Å, 2 Bi at 2.43–2.71 Å
Volume 211.3 Å³ per formula unit, formation energy -625 kcal/mol

---

Na14Hf4Ti4Si11SO48
Space group P1 (No. 1), 246 atoms in the conventional cell
Cell: a = 8.958 Å, b = 15.519 Å, c = 21.826 Å, α = 89.95 °, β = 89.82 °, γ = 89.99 °
Na: neighbours 6 to 9 O at 2.29–3.04 Å
Hf: neighbours 6 O at 1.94–2.32 Å
Ti: neighbours 6 O at 1.82–2.27 Å
Si: neighbours 4 O at 1.60–1.65 Å
S: neighbours 4 O at 1.46–1.48 Å
O: neighbours 0 to 1 S at 1.46–1.48 Å, 0 to 1 Ti at 1.82–2.27 Å, 0 to 3 Na at 2.29–3.04 Å, 0 to 1 Si at 1.60–1.65 Å, 0 to 1 Hf at 1.94–2.32 Å
Volume 1011.4 Å³ per formula unit, formation energy -5628 kcal/mol

---

Cs2HgF4
Space group I4/mmm (No. 139), 14 atoms in the conventional cell
Cell: a = 4.591 Å, c = 14.381 Å
Cs ×4 at 0.0000 0.0000 0.3564; neighbours 9 F at 2.90–3.25 Å
Hg ×2 at 0.5000 0.5000 0.5000; neighbours 6 F at 2.22–2.30 Å
F ×4 at 0.0000 0.0000 0.1544; neighbours 1 Hg at 2.22 Å, 5 Cs at 2.90–3.25 Å
F ×4 at 0.5000 0.0000 0.0000; neighbours 2 Hg at 2.30 Å, 4 Cs at 3.09 Å
Volume 151.6 Å³ per formula unit, formation energy -386 kcal/mol